## Relaxed crystal structures (calculated, ±0.05 eV per atom)

### Fe3N
Space group P2_1/c (No. 14), 16 atoms in the conventional cell
Cell: a = 4.677 Å, b = 4.949 Å, c = 7.761 Å, β = 117.85 °
Fe ×4 at 0.4480 0.4459 0.7661; neighbours 2 N at 1.95–1.99 Å, 9 Fe at 2.47–2.66 Å
Fe ×4 at 0.7472 0.3340 0.5838; neighbours 2 N at 1.98–2.06 Å, 8 Fe at 2.45–2.66 Å
Fe ×4 at 0.8900 0.6956 0.0614; neighbours 3 N at 2.05–2.07 Å, 7 Fe at 2.45–2.60 Å
N ×4 at 0.1628 0.1347 0.7136; neighbours 7 Fe at 1.95–2.07 Å
Volume 39.7 Å³ per formula unit, formation energy 0.40 eV per formula unit

### Rb2Cr2O7
Space group P-1 (No. 2), 22 atoms in the conventional cell
Cell: a = 7.326 Å, b = 7.454 Å, c = 7.789 Å, α = 111.02 °, β = 90.29 °, γ = 107.98 °
Rb ×2 at 0.3850 0.9874 0.7448; neighbours 11 O at 2.87–3.62 Å
Rb ×2 at 0.1855 0.4107 0.2446; neighbours 11 O at 2.82–3.68 Å
Cr ×2 at 0.3014 0.4733 0.7501; neighbours 4 O at 1.62–1.79 Å
Cr ×2 at 0.9186 0.1170 0.7735; neighbours 4 O at 1.61–1.79 Å
O ×2 at 0.2356 0.8433 0.3467; neighbours 1 Cr at 1.62 Å, 3 Rb at 2.89–2.97 Å
O ×2 at 0.8125 0.4415 0.3644; neighbours 1 Cr at 1.62 Å, 3 Rb at 2.84–2.94 Å
O ×2 at 0.1741 0.9220 0.0492; neighbours 1 Cr at 1.62 Å, 4 Rb at 2.94–3.38 Å
O ×2 at 0.0230 0.0771 0.3503; neighbours 1 Cr at 1.61 Å, 2 Rb at 2.82–2.92 Å
O ×2 at 0.5926 0.6717 0.3879; neighbours 1 Cr at 1.62 Å, 4 Rb at 2.96–3.62 Å
O ×2 at 0.5366 0.3363 0.0924; neighbours 1 Cr at 1.62 Å, 3 Rb at 2.91–3.29 Å
O ×2 at 0.8665 0.6641 0.1382; neighbours 2 Cr at 1.79 Å, 3 Rb at 2.83–3.68 Å
Volume 187.2 Å³ per formula unit, formation energy -21.35 eV per formula unit

### GdAu2Cd
Space group Fm-3m (No. 225), 16 atoms in the conventional cell
Cell: a = 6.897 Å
Gd ×4 at 0.5000 0.5000 0.5000; neighbours 8 Au at 2.99 Å, 6 Cd at 3.45 Å, 12 Gd at 4.88 Å
Cd ×4 at 0.0000 0.0000 0.0000; neighbours 8 Au at 2.99 Å, 6 Gd at 3.45 Å
Au ×8 at 0.7500 0.2500 0.7500; neighbours 4 Cd at 2.99 Å, 4 Gd at 2.99 Å
Volume 82.0 Å³ per formula unit, formation energy -2.54 eV per formula unit
Same arrangement of atoms: Li2LaAl

### Pd2Zn
Space group P4/mmm (No. 123), 6 atoms in the conventional cell
Cell: a = 2.896 Å, c = 10.036 Å
Zn ×2 at 0.0000 0.0000 0.3364; neighbours 8 Pd at 2.56–2.62 Å, 4 Zn at 2.90 Å
Pd ×2 at 0.5000 0.5000 0.8165; neighbours 4 Zn at 2.56 Å, 9 Pd at 2.75–3.18 Å
Pd ×1 at 0.5000 0.5000 0.5000; neighbours 8 Zn at 2.62 Å, 6 Pd at 2.90–3.18 Å
Pd ×1 at 0.0000 0.0000 0.0000; neighbours 12 Pd at 2.75–2.90 Å
Volume 42.1 Å³ per formula unit, formation energy -1.43 eV per formula unit

* * *

## Relaxed crystal structure

NaCeH2CP2O7
Space group P2_1/c (No. 14), 56 atoms in the conventional cell
Cell: a = 6.654 Å, b = 15.384 Å, c = 6.524 Å, β = 90.75 °
Na ×4 at 0.8011 0.0189 0.1483
Ce ×4 at 0.3224 0.1095 0.3899
P ×4 at 0.1759 0.9147 0.3614
P ×4 at 0.4989 0.1638 0.8968
H ×4 at 0.2645 0.7656 0.3180
H ×4 at 0.1413 0.8101 0.1020
C ×4 at 0.2576 0.8226 0.2190
O ×4 at 0.3645 0.1133 0.7497
O ×4 at 0.1471 0.9887 0.2074
O ×4 at 0.5240 0.1131 0.0979
O ×4 at 0.3356 0.9469 0.5171
O ×4 at 0.4289 0.2560 0.9417
O ×4 at 0.9856 0.8915 0.4734
O ×4 at 0.1106 0.1701 0.1779
Volume 167.0 Å³ per formula unit, formation energy -28.58 eV per formula unit